## Relaxed crystal structure (computed, from a machine-learned potential, ±3 kJ/mol per atom)

Mg2CuTa2O8
Space group P-1 (No. 2), 26 atoms in the conventional cell
Cell: a = 5.102 Å, b = 5.958 Å, c = 9.772 Å, α = 105.13 °, β = 90.99 °, γ = 91.46 °
Mg ×2 at 0.2569 0.1291 0.5432
Mg ×2 at 0.2472 0.5830 0.4535
Ta ×2 at 0.2337 0.9645 0.2311
Ta ×2 at 0.2592 0.7082 0.7675
Cu ×2 at 0.2518 0.3566 0.0027
O ×2 at 0.5649 0.9863 0.1436
O ×2 at 0.9230 0.7911 0.8567
O ×2 at 0.0601 0.7125 0.1172
O ×2 at 0.4213 0.5515 0.8847
O ×2 at 0.9480 0.0917 0.3711
O ×2 at 0.5485 0.7049 0.6251
O ×2 at 0.8777 0.5538 0.3828
O ×2 at 0.6256 0.1571 0.6181
Volume 143.3 Å³ per formula unit, formation energy -3453 kJ/mol

* * *

## Relaxed crystal structures (±0.7 kcal/mol per atom)

### MgCuTa2O6
Space group R3 (No. 146), 30 atoms in the conventional cell
Cell: a = 5.215 Å, c = 14.059 Å
Mg ×3 at 0.6667 0.3333 0.1299
Ta ×3 at 0.0000 0.0000 0.0032
Ta ×3 at 0.3333 0.6667 0.1648
Cu ×3 at 0.0000 0.0000 0.2544
O ×9 at 0.6151 0.0141 0.2424
O ×9 at 0.6664 0.6996 0.0814
Volume 110.3 Å³ per formula unit, formation energy −593 kcal/mol
Same arrangement of atoms: LiCuTa2O6

### MgCu2Ta4O12
Space group P2/m (No. 10), 19 atoms in the conventional cell
Cell: a = 4.844 Å, b = 8.860 Å, c = 5.024 Å, β = 90.17 °
Mg ×1 at 0.5000 0.0000 0.0000
Ta ×2 at 0.0000 0.6706 0.0000
Ta ×2 at 0.5000 0.1841 0.5000
Cu ×1 at 0.5000 0.5000 0.5000
Cu ×1 at 0.0000 0.0000 0.0000
O ×4 at 0.2517 0.6855 0.3115
O ×4 at 0.2543 0.1759 0.8223
O ×2 at 0.6902 0.0000 0.6631
O ×2 at 0.1991 0.5000 0.8427
Volume 215.6 Å³ per formula unit, formation energy −1134 kcal/mol

### MgCu2Te2O8
Space group P-1 (No. 2), 13 atoms in the conventional cell
Cell: a = 5.827 Å, b = 6.137 Å, c = 6.333 Å, α = 61.22 °, β = 67.17 °, γ = 72.10 °
Mg ×1 at 0.5000 0.5000 0.5000
Cu ×1 at 0.5000 0.0000 0.5000
Cu ×1 at 0.0000 0.0000 0.5000
Te ×1 at 0.5000 0.0000 0.0000
Te ×1 at 0.5000 0.5000 0.0000
O ×2 at 0.6684 0.1285 0.6248
O ×2 at 0.2840 0.8250 0.9576
O ×2 at 0.6994 0.6401 0.0860
O ×2 at 0.6556 0.6447 0.6470
Volume 180.9 Å³ per formula unit, formation energy −344 kcal/mol